Lowest-energy products of mixtures of solids, 0 K (calculated, from a machine-learned potential)

BiF3 + Ga → Bi + GaF3
Formation energies (eV): BiF3 -9.476; Ga 0.000; Bi 0.000; GaF3 -11.765.
ΔE = 1×(0.000) + 1×(-11.765) − 1×(-9.476) − 1×(0.000) ≈ -2.29 ± 0.1 eV

TbN + Zr3N4: no products of lower energy found

HfSe2 + PbSe: no products of lower energy found

ZnBr2 + SnBr4: no products of lower energy found

* * *

2 CoO + 3 Rb → Co + Rb3CoO2   -56 ± 3 kcal/mol
Pm2O3 + Ga: no products of lower energy found
SrS + SnS: no products of lower energy found
Pm2O3 + Pr2O3: no products of lower energy found

* * *

2 CoF3 + 3 Be -> 2 Co + 3 BeF2
Formation energies (eV): CoF3 -8.161; Be 0.000; Co 0.000; BeF2 -10.728.
ΔE = 2×(0.000) + 3×(-10.728) − 2×(-8.161) − 3×(0.000) ≈ -15.86 ± 0.2 eV

In2O3 + Bi2O3: no products of lower energy found

CeBr3 + BeBr2: no products of lower energy found

* * *

XeF2 + NbF5: no products of lower energy found

TiI4 + BI3: no products of lower energy found

2 CeF4 + Cr → 2 CeF3 + CrF2
Formation energies (eV): CeF4 -19.741; Cr 0.000; CeF3 -17.724; CrF2 -8.083.
ΔE = 2×(-17.724) + 1×(-8.083) − 2×(-19.741) − 1×(0.000) ≈ -4.05 ± 0.2 eV

YbCl3 + KCl: no products of lower energy found

2 KBr + SnBr4 → K2SnBr6
Formation energies (eV): KBr -4.01; SnBr4 -3.85; K2SnBr6 -12.27.
ΔE = 1×(-12.27) − 2×(-4.01) − 1×(-3.85) = -0.40 ± 0.07 eV

3 PtF4 + 4 In → 3 Pt + 4 InF3
Formation energies (eV): PtF4 -6.2665; In 0.0000; Pt 0.0000; InF3 -10.9938.
ΔE = 3×(0.0000) + 4×(-10.9938) − 3×(-6.2665) − 4×(0.0000) ≈ -25.18 ± 0.4 eV

TaF5 + Co: no products of lower energy found

7 PdS + 7 Be → BePd3 + 6 BeS + Pd4S
Formation energies (eV): PdS -0.88; Be 0.00; BePd3 -1.61; BeS -2.67; Pd4S -1.07.
ΔE = 1×(-1.61) + 6×(-2.67) + 1×(-1.07) − 7×(-0.88) − 7×(0.00) = -12.54 ± 0.7 eV

* * *

TcS2 + Ac2S3: no products of lower energy found
12 GeSe + 4 PuSe2 ⟶ 5 Ge + 7 GeSe2 + 2 Pu2Se3   -10 ± 30 kcal/mol
H2S + As2S3: no products of lower energy found
2 RuBr3 + 3 Eu ⟶ 2 Ru + 3 EuBr2   -435 ± 5 kcal/mol

* * *

TcI4 + FeI2: no products of lower energy found
SnF2 + ScF3: no products of lower energy found